Reaction energies between solids at 0 K (computed, machine-learned potential)

2 Ca3N2 + 3 ZrSe2 ⟶ 6 CaSe + Zr3N4   -17.43 ± 0.6 eV
3 ZnF2 + Ga2Se3 ⟶ 3 ZnSe + 2 GaF3   -1.34 ± 0.4 eV
Rb2O + ZnS ⟶ Rb2S + ZnO   -1.84 ± 0.11 eV
2 SrS + ZrCl4 ⟶ 2 SrCl2 + ZrS2   -2.40 ± 0.2 eV
3 Cs2Te + Sc2O3 ⟶ 3 Cs2O + Sc2Te3   13.25 ± 0.4 eV
2 MgCl2 + ZrBr4 ⟶ 2 MgBr2 + ZrCl4   -0.29 ± 0.08 eV

3 Ag2S + 2 GdBr3 -> 6 AgBr + Gd2S3   -8 ± 40 kJ/mol
3 ZnCl2 + Al2S3 -> 3 ZnS + 2 AlCl3   -129 ± 30 kJ/mol
2 AlI3 + Sc2S3 -> Al2S3 + 2 ScI3   33 ± 30 kJ/mol
3 MgTe + Ca3N2 -> Mg3N2 + 3 CaTe   -505 ± 40 kJ/mol
3 BeBr2 + Lu2S3 -> 3 BeS + 2 LuBr3   -119 ± 30 kJ/mol
3 MgI2 + 2 NdF3 -> 3 MgF2 + 2 NdI3   -69 ± 12 kJ/mol
Na2S + CdF2 -> 2 NaF + CdS   -230 ± 13 kJ/mol
2 CdO + ZrS2 -> 2 CdS + ZrO2   -391 ± 15 kJ/mol

3 ZnCl2 + Y2Te3 -> 3 ZnTe + 2 YCl3   -75 ± 10 kcal/mol
2 NaI + Cs2Se -> Na2Se + 2 CsI   -26 ± 5 kcal/mol